Relaxed crystal structures (computed, ±0.03 eV/atom)

### ZrP2S7
Space group Fddd (No. 70), 160 atoms in the conventional cell, origin choice 2
Cell: a = 8.544 Å, b = 14.787 Å, c = 29.604 Å
Zr ×16 at 0.3750 0.8750 0.2654; neighbours 8 S at 2.62–2.79 Å
P ×32 at 0.8702 0.1826 0.3182; neighbours 4 S at 2.00–2.10 Å
S ×16 at 0.8750 0.0974 0.3750; neighbours 2 P at 2.10 Å
S ×32 at 0.8256 0.7537 0.0527; neighbours 1 P at 2.04 Å, 2 Zr at 2.73–2.79 Å
S ×32 at 0.2829 0.0339 0.0763; neighbours 1 P at 2.00 Å, 1 Zr at 2.62 Å
S ×32 at 0.1622 0.8437 0.0177; neighbours 1 P at 2.01 Å, 1 Zr at 2.68 Å
Volume 233.8 Å³ per formula unit, formation energy −0.733 eV/atom

### NaYGeO4
Space group Pnma (No. 62), 28 atoms in the conventional cell
Cell: a = 11.371 Å, b = 6.421 Å, c = 5.243 Å
Na ×4 at 0.0000 0.0000 0.0000; neighbours 6 O at 2.36–2.50 Å
Y ×4 at 0.7227 0.7500 0.0022; neighbours 6 O at 2.21–2.34 Å
Ge ×4 at 0.5964 0.2500 0.9431; neighbours 4 O at 1.72–1.78 Å
O ×8 at 0.6727 0.4575 0.7903; neighbours 1 Ge at 1.78 Å, 2 Y at 2.25–2.34 Å, 1 Na at 2.50 Å
O ×4 at 0.5460 0.7500 0.1765; neighbours 1 Ge at 1.74 Å, 1 Y at 2.21 Å, 2 Na at 2.39 Å
O ×4 at 0.3904 0.7500 0.7297; neighbours 1 Ge at 1.72 Å, 1 Y at 2.26 Å, 2 Na at 2.36 Å
Volume 95.7 Å³ per formula unit, formation energy −2.829 eV/atom

### PbGa2O4
Space group Ama2 (No. 40), 28 atoms in the conventional cell
Cell: a = 8.538 Å, b = 9.391 Å, c = 5.210 Å
Ga ×8 at 0.0523 0.1727 0.5376; neighbours 4 O at 1.83–1.86 Å
Pb ×4 at 0.2500 0.0289 0.0004; neighbours 5 O at 2.24–2.74 Å
O ×4 at 0.2500 0.1903 0.6825; neighbours 2 Ga at 1.86 Å, 1 Pb at 2.24 Å
O ×4 at 0.0000 0.0000 0.6747; neighbours 2 Ga at 1.83 Å, 2 Pb at 2.74 Å
O ×8 at 0.0620 0.1836 0.1878; neighbours 2 Ga at 1.83 Å, 1 Pb at 2.37 Å
Volume 104.4 Å³ per formula unit, formation energy −1.927 eV/atom